Crystal structure (computed, machine-learned potential, ±0.03 eV/atom)

### Li7Co3Mn2O12
Space group P1 (No. 1), 24 atoms in the conventional cell
Cell: a = 5.627 Å, b = 5.714 Å, c = 6.322 Å, α = 75.96 °, β = 77.10 °, γ = 89.95 °
Li ×1 at 0.1643 0.1790 0.3417; neighbours 6 O at 2.02–2.15 Å
Li ×1 at 0.3294 0.8266 0.6510; neighbours 6 O at 2.03–2.18 Å
Li ×1 at 0.4912 0.4997 0.0143; neighbours 6 O at 2.00–2.18 Å
Li ×1 at 0.6647 0.1729 0.3416; neighbours 6 O at 1.98–2.13 Å
Li ×1 at 0.8471 0.8251 0.6473; neighbours 6 O at 2.01–2.18 Å
Li ×1 at 0.0021 0.5006 0.0068; neighbours 6 O at 2.00–2.13 Å
Li ×1 at 0.1645 0.6570 0.3422; neighbours 6 O at 1.97–2.09 Å
Mn ×1 at 0.0007 0.9968 0.0057; neighbours 6 O at 1.83–1.95 Å, 1 Mn at 2.79 Å
Mn ×1 at 0.4968 0.9966 0.0049; neighbours 6 O at 1.83–1.93 Å, 1 Mn at 2.79 Å
Co ×1 at 0.3330 0.3366 0.6635; neighbours 6 O at 1.88–1.97 Å
Co ×1 at 0.6669 0.6640 0.3323; neighbours 6 O at 1.89–1.95 Å
Co ×1 at 0.8356 0.3367 0.6627; neighbours 6 O at 1.89–1.94 Å
O ×1 at 0.9123 0.9137 0.3112; neighbours 1 Mn at 1.83 Å, 1 Co at 1.95 Å, 4 Li at 2.01–2.15 Å
O ×1 at 0.0819 0.5576 0.6730; neighbours 2 Co at 1.89 Å, 4 Li at 1.98–2.03 Å
O ×1 at 0.2521 0.2290 0.9937; neighbours 2 Mn at 1.91 Å, 1 Co at 1.97 Å, 3 Li at 2.09 Å
O ×1 at 0.4316 0.9136 0.3120; neighbours 1 Mn at 1.83 Å, 1 Co at 1.95 Å, 4 Li at 2.03–2.15 Å
O ×1 at 0.5871 0.5645 0.6508; neighbours 3 Co at 1.90 Å, 3 Li at 2.08–2.18 Å
O ×1 at 0.7523 0.2303 0.9872; neighbours 2 Mn at 1.93 Å, 1 Co at 1.94 Å, 3 Li at 2.13 Å
O ×1 at 0.4251 0.4256 0.3489; neighbours 2 Co at 1.88 Å, 4 Li at 1.97–2.05 Å
O ×1 at 0.5808 0.0985 0.6829; neighbours 1 Mn at 1.92 Å, 2 Co at 1.94 Å, 3 Li at 2.04–2.18 Å
O ×1 at 0.7483 0.7694 0.0070; neighbours 2 Mn at 1.92 Å, 1 Co at 1.94 Å, 3 Li at 2.10–2.16 Å
O ×1 at 0.9012 0.4262 0.3469; neighbours 2 Co at 1.89 Å, 4 Li at 1.97–2.05 Å
O ×1 at 0.0791 0.1011 0.6800; neighbours 2 Co at 1.92 Å, 1 Mn at 1.95 Å, 3 Li at 2.02–2.12 Å
O ×1 at 0.2520 0.7788 0.9924; neighbours 2 Mn at 1.88 Å, 4 Li at 2.05–2.09 Å
Volume 191.9 Å³ per formula unit, formation energy -1.945 eV/atom

Crystal structures (±0.05 eV/atom)

### Nd2Nb2S7O30
Space group P2_1 (No. 4), 82 atoms in the conventional cell
Cell: a = 7.101 Å, b = 12.760 Å, c = 12.888 Å, β = 90.84 °
Nd ×2 at 0.5847 0.6933 0.5430; neighbours 8 O at 2.34–2.51 Å
Nd ×2 at 0.6044 0.2992 0.9371; neighbours 8 O at 2.38–2.60 Å
Nb ×2 at 0.9688 0.8614 0.3835; neighbours 6 O at 1.73–2.14 Å
Nb ×2 at 0.9900 0.1373 0.1142; neighbours 6 O at 1.73–2.17 Å
S ×2 at 0.3439 0.9966 0.2614; neighbours 4 O at 1.45–1.48 Å
S ×2 at 0.8839 0.8808 0.1264; neighbours 4 O at 1.44–1.49 Å
S ×2 at 0.9000 0.1275 0.3722; neighbours 4 O at 1.44–1.49 Å
S ×2 at 0.2772 0.6720 0.3190; neighbours 4 O at 1.42–1.57 Å
S ×2 at 0.3153 0.3148 0.1892; neighbours 4 O at 1.43–1.50 Å
S ×2 at 0.7221 0.4342 0.4286; neighbours 4 O at 1.43–1.50 Å
S ×2 at 0.6911 0.5644 0.0672; neighbours 4 O at 1.42–1.58 Å
O ×2 at 0.7762 0.8095 0.4463; neighbours 1 Nb at 1.73 Å, 1 Nd at 2.38 Å
O ×2 at 0.8090 0.2048 0.0535; neighbours 1 Nb at 1.73 Å, 1 Nd at 2.40 Å
O ×2 at 0.4628 0.0596 0.3306; neighbours 1 S at 1.46 Å, 1 Nd at 2.39 Å
O ×2 at 0.4563 0.9298 0.1954; neighbours 1 S at 1.45 Å, 1 Nd at 2.42 Å
O ×2 at 0.2194 0.9310 0.3251; neighbours 1 S at 1.48 Å, 1 Nb at 2.14 Å
O ×2 at 0.2247 0.0667 0.1977; neighbours 1 S at 1.47 Å, 1 Nb at 2.17 Å
O ×2 at 0.0689 0.8499 0.0949; neighbours 1 S at 1.44 Å, 1 Nd at 2.45 Å
O ×2 at 0.0844 0.1591 0.4085; neighbours 1 S at 1.44 Å, 1 Nd at 2.46 Å
O ×2 at 0.7341 0.8293 0.0695; neighbours 1 S at 1.44 Å, 1 Nd at 2.43 Å
O ×2 at 0.7496 0.1800 0.4259; neighbours 1 S at 1.45 Å, 1 Nd at 2.42 Å
O ×2 at 0.8588 0.8582 0.2391; neighbours 1 S at 1.49 Å, 1 Nb at 2.01 Å
O ×2 at 0.8780 0.1506 0.2595; neighbours 1 S at 1.49 Å, 1 Nb at 2.05 Å
O ×2 at 0.1247 0.5125 0.6142; neighbours 1 S at 1.49 Å, 1 Nb at 2.04 Å
O ×2 at 0.1393 0.4963 0.8865; neighbours 1 S at 1.49 Å, 1 Nb at 2.02 Å
O ×2 at 0.4370 0.7119 0.3802; neighbours 1 S at 1.46 Å, 1 Nd at 2.34 Å
O ×2 at 0.4724 0.2864 0.1235; neighbours 1 S at 1.46 Å, 1 Nd at 2.60 Å
O ×2 at 0.5586 0.3735 0.4601; neighbours 1 S at 1.46 Å, 1 Nd at 2.51 Å
O ×2 at 0.5352 0.6318 0.0346; neighbours 1 S at 1.46 Å, 1 Nd at 2.38 Å
O ×2 at 0.2943 0.7053 0.2113; neighbours 1 S at 1.46 Å, 1 Nd at 2.38 Å
O ×2 at 0.3408 0.2876 0.2963; neighbours 1 S at 1.43 Å, 1 Nd at 2.45 Å
O ×2 at 0.7024 0.5447 0.4449; neighbours 1 S at 1.43 Å, 1 Nd at 2.43 Å
O ×2 at 0.6617 0.4582 0.0284; neighbours 1 S at 1.46 Å, 1 Nd at 2.38 Å
O ×2 at 0.2384 0.5639 0.3339; neighbours 1 S at 1.42 Å
O ×2 at 0.3203 0.4311 0.1715; neighbours 1 S at 1.50 Å
O ×2 at 0.7187 0.4056 0.3155; neighbours 1 S at 1.50 Å
O ×2 at 0.7426 0.5718 0.1737; neighbours 1 S at 1.42 Å
O ×2 at 0.1028 0.7335 0.3615; neighbours 1 S at 1.57 Å, 1 Nb at 1.91 Å
O ×2 at 0.1337 0.2743 0.1486; neighbours 1 S at 1.48 Å, 1 Nb at 2.07 Å
O ×2 at 0.8990 0.3946 0.4753; neighbours 1 S at 1.47 Å, 1 Nb at 2.08 Å
O ×2 at 0.8641 0.6069 0.0045; neighbours 1 S at 1.58 Å, 1 Nb at 1.90 Å
Volume 583.8 Å³ per formula unit, formation energy -1.966 eV/atom

### MgAl4H12O12
Space group P1 (No. 1), 29 atoms in the conventional cell
Cell: a = 4.992 Å, b = 5.859 Å, c = 8.448 Å, α = 73.62 °, β = 84.08 °, γ = 74.36 °
Mg ×1 at 0.0847 0.7979 0.6491; neighbours 6 O at 2.04–2.16 Å
Al ×1 at 0.5812 0.1472 0.7878; neighbours 6 O at 1.87–2.01 Å
Al ×1 at 0.3821 0.8978 0.2060; neighbours 5 O at 1.77–1.92 Å
Al ×1 at 0.0734 0.3257 0.6274; neighbours 6 O at 1.81–1.94 Å
Al ×1 at 0.9291 0.7248 0.3350; neighbours 6 O at 1.85–1.93 Å
H ×1 at 0.4513 0.9953 0.5848; neighbours 1 O at 0.97 Å
H ×1 at 0.6991 0.1569 0.1915; neighbours 1 O at 0.96 Å
H ×1 at 0.5564 0.4938 0.3284; neighbours 1 O at 0.97 Å
H ×1 at 0.4306 0.5141 0.9477
H ×1 at 0.1687 0.2700 0.3580; neighbours 1 O at 0.97 Å
H ×1 at 0.6296 0.6103 0.5918; neighbours 1 O at 0.98 Å
H ×1 at 0.9089 0.8141 0.9497; neighbours 1 O at 0.96 Å
H ×1 at 0.1881 0.1483 0.9580; neighbours 1 O at 0.98 Å
H ×1 at 0.7644 0.1824 0.4746; neighbours 1 O at 0.96 Å
H ×1 at 0.4993 0.6081 0.9561
H ×1 at 0.2052 0.6295 0.0958; neighbours 1 O at 0.96 Å
H ×1 at 0.8107 0.4296 0.8623; neighbours 1 O at 0.97 Å
O ×1 at 0.3375 0.0129 0.6825; neighbours 1 H at 0.97 Å, 2 Al at 1.91–2.01 Å, 1 Mg at 2.09 Å
O ×1 at 0.6425 0.0245 0.2714; neighbours 1 H at 0.96 Å, 2 Al at 1.86–1.92 Å
O ×1 at 0.6537 0.6085 0.2571; neighbours 1 H at 0.97 Å, 2 Al at 1.83–1.93 Å
O ×1 at 0.3254 0.4450 0.6973; neighbours 2 Al at 1.81–1.87 Å, 1 Mg at 2.04 Å
O ×1 at 0.1790 0.4012 0.4035; neighbours 1 H at 0.97 Å, 2 Al at 1.87–1.93 Å
O ×1 at 0.8115 0.6435 0.5586; neighbours 1 H at 0.98 Å, 2 Al at 1.89–1.94 Å, 1 Mg at 2.13 Å
O ×1 at 0.8218 0.8312 0.8488; neighbours 1 H at 0.96 Å, 1 Al at 1.88 Å, 1 Mg at 2.05 Å
O ×1 at 0.3776 0.1063 0.9968; neighbours 1 H at 0.98 Å, 2 Al at 1.84–1.93 Å
O ×1 at 0.8147 0.1619 0.5853; neighbours 1 H at 0.96 Å, 2 Al at 1.92–1.96 Å, 1 Mg at 2.15 Å
O ×1 at 0.1625 0.8893 0.3855; neighbours 2 Al at 1.77–1.85 Å, 1 Mg at 2.16 Å
O ×1 at 0.1139 0.7730 0.1322; neighbours 1 H at 0.96 Å, 2 Al at 1.85–1.92 Å
O ×1 at 0.8684 0.2735 0.8353; neighbours 1 H at 0.97 Å, 2 Al at 1.90–1.93 Å
Volume 228.2 Å³ per formula unit, formation energy -1.941 eV/atom

### ErH2
Space group P6_3/mmc (No. 194), 6 atoms in the conventional cell
Cell: a = 3.490 Å, c = 6.251 Å
Er ×2 at 0.6667 0.3333 0.7500; neighbours 8 H at 2.15–2.24 Å
H ×4 at 0.6667 0.3333 0.4053; neighbours 4 Er at 2.15–2.24 Å
Volume 33.0 Å³ per formula unit, formation energy -0.575 eV/atom

### Ti9O17
Space group P1 (No. 1), 52 atoms in the conventional cell
Cell: a = 5.498 Å, b = 7.105 Å, c = 14.704 Å, α = 96.76 °, β = 90.66 °, γ = 108.44 °
Ti ×1 at 0.0009 0.4997 0.9997; neighbours 6 O at 1.94–2.01 Å
Ti ×1 at 0.9933 0.9955 0.9987; neighbours 6 O at 1.96–2.02 Å, 1 Ti at 2.84 Å
Ti ×1 at 0.2956 0.8109 0.5403; neighbours 6 O at 1.81–2.21 Å, 1 Ti at 2.85 Å
Ti ×1 at 0.7059 0.1898 0.4597; neighbours 6 O at 1.81–2.22 Å, 1 Ti at 2.85 Å
Ti ×1 at 0.3098 0.3138 0.5456; neighbours 6 O at 1.83–2.15 Å, 2 Ti at 2.85–2.88 Å
Ti ×1 at 0.6912 0.6867 0.4545; neighbours 6 O at 1.83–2.15 Å, 2 Ti at 2.85–2.88 Å
Ti ×1 at 0.7374 0.5906 0.6563; neighbours 6 O at 1.89–2.10 Å, 1 Ti at 2.88 Å
Ti ×1 at 0.2632 0.4095 0.3434; neighbours 6 O at 1.90–2.09 Å, 1 Ti at 2.88 Å
Ti ×1 at 0.7507 0.0905 0.6603; neighbours 6 O at 1.84–2.12 Å
Ti ×1 at 0.2510 0.9106 0.3401; neighbours 6 O at 1.84–2.12 Å
Ti ×1 at 0.1685 0.4075 0.7742; neighbours 6 O at 1.85–2.06 Å
Ti ×1 at 0.8325 0.5934 0.2257; neighbours 6 O at 1.85–2.06 Å
Ti ×1 at 0.1635 0.8984 0.7718; neighbours 6 O at 1.90–2.08 Å
Ti ×1 at 0.8382 0.1021 0.2279; neighbours 6 O at 1.91–2.08 Å
Ti ×1 at 0.5775 0.2029 0.8862; neighbours 6 O at 1.92–2.05 Å
Ti ×1 at 0.4214 0.7976 0.1142; neighbours 6 O at 1.92–2.05 Å
Ti ×1 at 0.5918 0.7063 0.8862; neighbours 6 O at 1.93–2.05 Å, 1 Ti at 2.84 Å
Ti ×1 at 0.4068 0.2921 0.1129; neighbours 6 O at 1.88–2.05 Å
O ×1 at 0.7075 0.9630 0.5224; neighbours 4 Ti at 1.95–2.21 Å
O ×1 at 0.2932 0.0371 0.4773; neighbours 4 Ti at 1.95–2.22 Å
O ×1 at 0.9561 0.6773 0.5435; neighbours 3 Ti at 1.81–2.10 Å
O ×1 at 0.0445 0.3234 0.4561; neighbours 3 Ti at 1.81–2.09 Å
O ×1 at 0.4579 0.6097 0.5695; neighbours 4 Ti at 1.99–2.15 Å
O ×1 at 0.5435 0.3916 0.4307; neighbours 4 Ti at 1.98–2.15 Å
O ×1 at 0.6529 0.3076 0.5932; neighbours 4 Ti at 2.02–2.12 Å
O ×1 at 0.3490 0.6931 0.4067; neighbours 4 Ti at 2.02–2.12 Å
O ×1 at 0.1041 0.2587 0.6426; neighbours 3 Ti at 1.83–2.06 Å
O ×1 at 0.8957 0.7410 0.3575; neighbours 3 Ti at 1.83–2.06 Å
O ×1 at 0.3847 0.9500 0.6577; neighbours 3 Ti at 1.86–2.08 Å
O ×1 at 0.6161 0.0511 0.3420; neighbours 3 Ti at 1.86–2.08 Å
O ×1 at 0.8623 0.8876 0.6930; neighbours 3 Ti at 1.84–2.01 Å
O ×1 at 0.1381 0.1122 0.3070; neighbours 3 Ti at 1.84–2.01 Å
O ×1 at 0.5184 0.5561 0.7556; neighbours 3 Ti at 1.89–2.05 Å
O ×1 at 0.4808 0.4423 0.2431; neighbours 3 Ti at 1.90–2.05 Å
O ×1 at 0.0516 0.6145 0.7277; neighbours 3 Ti at 1.94–1.97 Å
O ×1 at 0.9488 0.3859 0.2718; neighbours 3 Ti at 1.94–1.97 Å
O ×1 at 0.6365 0.8328 0.0114; neighbours 3 Ti at 1.92–1.96 Å
O ×1 at 0.3619 0.1682 0.9908; neighbours 3 Ti at 1.88–2.02 Å
O ×1 at 0.1231 0.7852 0.0386; neighbours 3 Ti at 1.94–1.99 Å
O ×1 at 0.8744 0.2133 0.9621; neighbours 3 Ti at 1.94–1.98 Å
O ×1 at 0.2911 0.5123 0.0796; neighbours 3 Ti at 1.93–1.97 Å
O ×1 at 0.7076 0.4870 0.9211; neighbours 3 Ti at 1.92–1.98 Å
O ×1 at 0.7728 0.4649 0.1065; neighbours 3 Ti at 1.85–2.01 Å
O ×1 at 0.2223 0.5334 0.8940; neighbours 3 Ti at 1.85–2.03 Å
O ×1 at 0.0614 0.1377 0.1276; neighbours 3 Ti at 1.90–2.01 Å
O ×1 at 0.9444 0.8635 0.8720; neighbours 3 Ti at 1.90–1.96 Å
O ×1 at 0.5392 0.0866 0.1558; neighbours 3 Ti at 1.91–1.98 Å
O ×1 at 0.4618 0.9145 0.8445; neighbours 3 Ti at 1.91–1.99 Å
O ×1 at 0.7145 0.8145 0.1944; neighbours 3 Ti at 1.94–1.98 Å
O ×1 at 0.2858 0.1861 0.8062; neighbours 3 Ti at 1.94–1.98 Å
O ×1 at 0.1954 0.7600 0.2251; neighbours 3 Ti at 1.86–2.05 Å
O ×1 at 0.8035 0.2398 0.7754; neighbours 3 Ti at 1.86–2.05 Å
Volume 270.2 Å³ per formula unit, formation energy -3.250 eV/atom

### MgAu2F8
Space group P2_1/c (No. 14), 22 atoms in the conventional cell
Cell: a = 5.460 Å, b = 5.470 Å, c = 10.679 Å, β = 109.44 °
Mg ×2 at 0.0000 0.0000 0.0000; neighbours 6 F at 1.97–2.00 Å
Au ×4 at 0.6296 0.2079 0.6653; neighbours 4 F at 1.89–1.94 Å
F ×4 at 0.9265 0.1049 0.8114; neighbours 1 Au at 1.92 Å, 1 Mg at 2.00 Å
F ×4 at 0.3265 0.1882 0.0233; neighbours 1 Au at 1.92 Å, 1 Mg at 2.00 Å
F ×4 at 0.8328 0.2890 0.0468; neighbours 1 Au at 1.94 Å, 1 Mg at 1.97 Å
F ×4 at 0.4301 0.2985 0.2799; neighbours 1 Au at 1.89 Å
Volume 150.4 Å³ per formula unit, formation energy -1.799 eV/atom

### Na10Mg4Hf4Si5S7O48
Space group P1 (No. 1), 234 atoms in the conventional cell
Cell: a = 8.896 Å, b = 15.373 Å, c = 22.118 Å, α = 89.37 °, β = 89.94 °, γ = 89.91 °
Na: neighbours 5 to 9 O at 2.22–3.04 Å
Hf: neighbours 6 O at 1.90–2.28 Å
Mg: neighbours 6 O at 1.92–2.37 Å
Si: neighbours 4 O at 1.57–1.70 Å
S: neighbours 4 O at 1.43–1.51 Å
O: neighbours 0 to 1 Si at 1.57–1.70 Å, 0 to 1 Mg at 1.92–2.37 Å, 0 to 3 Na at 2.22–3.04 Å, 0 to 1 S at 1.43–1.51 Å, 0 to 1 Hf at 1.90–2.28 Å
Volume 1008.2 Å³ per formula unit, formation energy -2.541 eV/atom